## Relaxed crystal structures (calculated, ±1.2 kcal/mol per atom)

NiH14SO11
Space group P2_12_12_1 (No. 19), 108 atoms in the conventional cell
Cell: a = 6.642 Å, b = 11.744 Å, c = 11.929 Å
Ni ×4; neighbours 6 O at 2.03–2.09 Å
H ×4; neighbours 1 O at 0.97 Å
H ×4; neighbours 1 O at 0.97 Å
H ×4; neighbours 1 O at 0.98 Å
H ×4; neighbours 1 O at 0.97 Å
H ×4; neighbours 1 O at 0.98 Å
H ×4; neighbours 1 O at 0.98 Å
H ×4; neighbours 1 O at 0.97 Å
H ×4; neighbours 1 O at 0.98 Å
H ×4; neighbours 1 O at 0.98 Å
H ×4; neighbours 1 O at 0.98 Å
H ×4; neighbours 1 O at 0.97 Å
H ×4; neighbours 1 O at 0.98 Å
H ×4; neighbours 1 O at 0.98 Å
H ×4; neighbours 1 O at 0.98 Å
S ×4; neighbours 4 O at 1.46–1.49 Å
O ×4; neighbours 2 H at 0.97 Å
O ×4; neighbours 2 H at 0.97 Å, 1 Ni at 2.03 Å
O ×4; neighbours 2 H at 0.98 Å, 1 Ni at 2.06 Å
O ×4; neighbours 2 H at 0.97 Å, 1 Ni at 2.03 Å
O ×4; neighbours 2 H at 0.97 Å, 1 Ni at 2.04 Å
O ×4; neighbours 2 H at 0.98 Å, 1 Ni at 2.09 Å
O ×4; neighbours 2 H at 0.98 Å, 1 Ni at 2.03 Å
O ×4; neighbours 1 S at 1.49 Å
O ×4; neighbours 1 S at 1.47 Å
O ×4; neighbours 1 S at 1.48 Å
O ×4; neighbours 1 S at 1.46 Å
Volume 232.6 Å³ per formula unit, formation energy -767 kcal/mol

MgMo6O16
Space group P1 (No. 1), 23 atoms in the conventional cell
Cell: a = 5.626 Å, b = 5.996 Å, c = 9.555 Å, α = 92.18 °, β = 93.61 °, γ = 116.60 °
Mg ×1; neighbours 6 O at 2.04–2.24 Å
Mo ×1; neighbours 6 O at 1.72–2.43 Å, 1 Mo at 2.63 Å
Mo ×1; neighbours 6 O at 1.70–2.56 Å
Mo ×1; neighbours 6 O at 1.76–2.14 Å, 1 Mo at 2.63 Å
Mo ×1; neighbours 6 O at 1.89–2.15 Å, 1 Mo at 2.55 Å
Mo ×1; neighbours 6 O at 1.69–2.59 Å, 1 Mo at 2.55 Å
Mo ×1; neighbours 6 O at 1.70–2.30 Å
O ×1; neighbours 2 Mo at 1.95–2.04 Å, 1 Mg at 2.07 Å
O ×1; neighbours 2 Mo at 1.77–2.06 Å
O ×1; neighbours 2 Mo at 1.70–2.59 Å
O ×1; neighbours 2 Mo at 1.72–2.30 Å
O ×1; neighbours 2 Mo at 1.89–2.14 Å, 1 Mg at 2.21 Å
O ×1; neighbours 2 Mo at 1.89–1.94 Å
O ×1; neighbours 2 Mo at 1.98 Å, 1 Mg at 2.05 Å
O ×1; neighbours 2 Mo at 1.76–2.09 Å
O ×1; neighbours 2 Mo at 1.70–2.43 Å
O ×1; neighbours 2 Mo at 1.69–2.56 Å
O ×1; neighbours 3 Mo at 1.99–2.11 Å
O ×1; neighbours 3 Mo at 2.00–2.16 Å, 1 Mg at 2.17 Å
O ×1; neighbours 3 Mo at 2.04–2.16 Å, 1 Mg at 2.24 Å
O ×1; neighbours 2 Mo at 1.96–2.01 Å, 1 Mg at 2.04 Å
O ×1; neighbours 2 Mo at 1.93–1.95 Å
O ×1; neighbours 3 Mo at 1.88–2.15 Å
Volume 286.9 Å³ per formula unit, formation energy -982 kcal/mol

Ca2N2S3O12
Space group P2_12_12_1 (No. 19), 76 atoms in the conventional cell
Cell: a = 10.762 Å, b = 10.766 Å, c = 10.780 Å
Ca ×4; neighbours 6 O at 2.20–2.44 Å
Ca ×4; neighbours 6 O at 2.18–2.49 Å
S ×4; neighbours 4 O at 1.47 Å
S ×4; neighbours 4 O at 1.44–1.50 Å
S ×4; neighbours 4 O at 1.43–1.51 Å
N ×4
N ×4
O ×4; neighbours 1 S at 1.47 Å, 1 Ca at 2.22 Å
O ×4; neighbours 1 S at 1.50 Å, 1 Ca at 2.49 Å
O ×4; neighbours 1 S at 1.51 Å, 1 Ca at 2.47 Å
O ×4; neighbours 1 S at 1.49 Å, 1 Ca at 2.44 Å
O ×4; neighbours 1 S at 1.47 Å, 1 Ca at 2.22 Å
O ×4; neighbours 1 S at 1.49 Å, 1 Ca at 2.44 Å
O ×4; neighbours 1 S at 1.47 Å, 1 Ca at 2.18 Å
O ×4; neighbours 1 S at 1.44 Å, 1 Ca at 2.31 Å
O ×4; neighbours 1 S at 1.43 Å, 1 Ca at 2.32 Å
O ×4; neighbours 1 S at 1.47 Å, 1 Ca at 2.20 Å
O ×4; neighbours 1 S at 1.44 Å, 1 Ca at 2.34 Å
O ×4; neighbours 1 S at 1.44 Å, 1 Ca at 2.37 Å
Volume 312.3 Å³ per formula unit, formation energy -515 kcal/mol